Crystal structures (calculated, ±0.03 eV per atom)

### Li2SnP4O12
Space group P4/nbm (No. 125), 38 atoms in the conventional cell, origin choice 2
Cell: a = 9.701 Å, c = 4.590 Å
Li ×4 at 0.5000 0.0000 0.5000
Sn ×2 at 0.7500 0.7500 0.5000
P ×8 at 0.5399 0.2500 0.0000
O ×16 at 0.5343 0.8243 0.2349
O ×8 at 0.6437 0.3563 0.8421
Volume 216.0 Å³ per formula unit, formation energy -45.34 eV per formula unit

### Li2SnP2O7
Space group P2_1/c (No. 14), 48 atoms in the conventional cell
Cell: a = 8.513 Å, b = 5.004 Å, c = 14.795 Å, β = 111.04 °
Li ×4 at 0.5000 0.2554 0.1769
Li ×4 at 0.0856 0.7372 0.3314
Sn ×4 at 0.7881 0.2674 0.3797
P ×4 at 0.7148 0.7669 0.2022
P ×4 at 0.8057 0.7457 0.0352
O ×4 at 0.4345 0.3930 0.2818
O ×4 at 0.7161 0.6679 0.4301
O ×4 at 0.6749 0.8122 0.0875
O ×4 at 0.7227 0.4646 0.2189
O ×4 at 0.8783 0.9091 0.2549
O ×4 at 0.8471 0.4532 0.0470
O ×4 at 0.0410 0.4243 0.4155
Volume 147.1 Å³ per formula unit, formation energy -28.96 eV per formula unit

### LiSnPO4
Space group Pna2_1 (No. 33), 84 atoms in the conventional cell
Cell: a = 32.033 Å, b = 7.908 Å, c = 4.868 Å
Li ×4 at 0.8828 0.9271 0.6965
Li ×4 at 0.9511 0.4297 0.2074
Li ×4 at 0.7157 0.5605 0.7972
Sn ×4 at 0.0381 0.1141 0.6936
Sn ×4 at 0.7942 0.6031 0.2948
Sn ×4 at 0.8732 0.3851 0.7037
P ×4 at 0.9529 0.6443 0.7146
P ×4 at 0.8814 0.1438 0.2154
P ×4 at 0.7859 0.8443 0.7805
O ×4 at 0.9976 0.6606 0.8020
O ×4 at 0.9022 0.9800 0.3207
O ×4 at 0.9043 0.2992 0.3445
O ×4 at 0.8891 0.1515 0.9004
O ×4 at 0.9288 0.7953 0.8471
O ×4 at 0.9455 0.6548 0.4002
O ×4 at 0.9337 0.4769 0.8183
O ×4 at 0.8366 0.1553 0.2990
O ×4 at 0.8306 0.8297 0.6961
O ×4 at 0.7341 0.5101 0.1766
O ×4 at 0.7217 0.3362 0.5954
O ×4 at 0.7378 0.1912 0.1499
Volume 102.8 Å³ per formula unit, formation energy -16.20 eV per formula unit

### Li2SnP2O7
Space group P1 (No. 1), 48 atoms in the conventional cell
Cell: a = 7.026 Å, b = 9.511 Å, c = 10.822 Å, α = 103.87 °, β = 107.07 °, γ = 109.18 °
Li ×1 at 0.4277 0.3713 0.4816
Li ×1 at 0.0593 0.5191 0.6469
Li ×1 at 0.1433 0.4528 0.9672
Li ×1 at 0.0241 0.0424 0.2072
Li ×1 at 0.8839 0.5707 0.0306
Li ×1 at 0.0236 0.9743 0.8237
Li ×1 at 0.9756 0.4574 0.3634
Li ×1 at 0.4849 0.6707 0.4774
Sn ×1 at 0.4392 0.2634 0.7565
Sn ×1 at 0.4986 0.0762 0.1987
Sn ×1 at 0.5212 0.9046 0.7662
Sn ×1 at 0.5892 0.7385 0.2371
P ×1 at 0.7138 0.6419 0.7698
P ×1 at 0.1851 0.7550 0.9144
P ×1 at 0.9957 0.1948 0.4795
P ×1 at 0.1713 0.8123 0.3117
P ×1 at 0.8685 0.2095 0.7058
P ×1 at 0.0004 0.7834 0.5232
P ×1 at 0.8123 0.2446 0.0589
P ×1 at 0.2784 0.3632 0.2247
O ×1 at 0.7568 0.8136 0.8464
O ×1 at 0.3427 0.7374 0.8486
O ×1 at 0.6428 0.5282 0.8430
O ×1 at 0.5704 0.5798 0.6179
O ×1 at 0.6520 0.2277 0.6594
O ×1 at 0.9517 0.6558 0.7792
O ×1 at 0.9359 0.3318 0.4758
O ×1 at 0.2118 0.9493 0.2588
O ×1 at 0.2479 0.2546 0.5583
O ×1 at 0.8599 0.3587 0.9856
O ×1 at 0.9117 0.0660 0.3395
O ×1 at 0.0687 0.3695 0.7723
O ×1 at 0.2156 0.9276 0.9733
O ×1 at 0.1483 0.8803 0.4549
O ×1 at 0.8773 0.1113 0.5651
O ×1 at 0.6448 0.0723 0.9698
O ×1 at 0.9562 0.6679 0.2190
O ×1 at 0.0729 0.9018 0.6653
O ×1 at 0.1696 0.6697 0.0143
O ×1 at 0.7538 0.7322 0.4310
O ×1 at 0.8720 0.1035 0.7897
O ×1 at 0.0458 0.6388 0.5195
O ×1 at 0.0380 0.2210 0.1203
O ×1 at 0.3751 0.7764 0.3485
O ×1 at 0.2596 0.4553 0.3510
O ×1 at 0.3597 0.4638 0.1455
O ×1 at 0.7570 0.3026 0.1800
O ×1 at 0.4017 0.2656 0.2682
Volume 151.5 Å³ per formula unit, formation energy -28.66 eV per formula unit

### Li3Sn3P4O16
Space group P2_1 (No. 4), 52 atoms in the conventional cell
Cell: a = 6.229 Å, b = 13.102 Å, c = 8.536 Å, β = 103.94 °
Li ×2 at 0.2038 0.5639 0.9079
Li ×2 at 0.6116 0.9094 0.9167
Li ×2 at 0.6098 0.2182 0.6741
Sn ×2 at 0.0721 0.9350 0.7338
Sn ×2 at 0.6218 0.5949 0.6996
Sn ×2 at 0.0807 0.2883 0.6319
P ×2 at 0.8913 0.3843 0.9009
P ×2 at 0.3387 0.1241 0.9123
P ×2 at 0.0964 0.5862 0.5801
P ×2 at 0.5201 0.9061 0.5901
O ×2 at 0.1219 0.4268 0.9231
O ×2 at 0.1581 0.8527 0.9357
O ×2 at 0.5344 0.0541 0.9268
O ×2 at 0.6721 0.6732 0.9271
O ×2 at 0.1151 0.0655 0.8493
O ×2 at 0.8724 0.2857 0.8000
O ×2 at 0.7164 0.4620 0.8189
O ×2 at 0.9472 0.6322 0.6812
O ×2 at 0.7523 0.9049 0.7177
O ×2 at 0.3451 0.2073 0.7841
O ×2 at 0.3630 0.8810 0.7055
O ×2 at 0.3012 0.5520 0.7077
O ×2 at 0.8519 0.1619 0.5411
O ×2 at 0.9817 0.4918 0.4893
O ×2 at 0.4895 0.3242 0.5316
O ×2 at 0.4724 0.0143 0.5278
Volume 338.1 Å³ per formula unit, formation energy -58.88 eV per formula unit

### LiSnP3O9
Space group Pnma (No. 62), 56 atoms in the conventional cell
Cell: a = 8.841 Å, b = 8.273 Å, c = 10.160 Å
Li ×4 at 0.3984 0.7500 0.5628
Sn ×4 at 0.5690 0.7500 0.2102
P ×8 at 0.6707 0.9184 0.7534
P ×4 at 0.2558 0.7500 0.9766
O ×8 at 0.7331 0.0759 0.3712
O ×8 at 0.9364 0.9481 0.2219
O ×8 at 0.2731 0.8978 0.8755
O ×4 at 0.5758 0.7500 0.7489
O ×4 at 0.8925 0.7500 0.4401
O ×4 at 0.1013 0.7500 0.0356
Volume 185.8 Å³ per formula unit, formation energy -32.28 eV per formula unit